Relaxed crystal structures (computed, ±0.03 eV/atom)

### CaSbAsO5
Space group P2_12_12_1 (No. 19), 32 atoms in the conventional cell
Cell: a = 7.242 Å, b = 7.647 Å, c = 8.465 Å
Ca ×4 at 0.5107 0.6419 0.6003; neighbours 6 O at 2.36–2.51 Å
Sb ×4 at 0.7080 0.7387 0.9502; neighbours 4 O at 1.90–2.43 Å
As ×4 at 0.9544 0.0818 0.7955; neighbours 4 O at 1.67–1.71 Å
O ×4 at 0.9308 0.8918 0.8991; neighbours 1 As at 1.71 Å, 1 Sb at 2.04 Å
O ×4 at 0.8233 0.2282 0.8885; neighbours 1 As at 1.67 Å, 2 Ca at 2.38–2.51 Å
O ×4 at 0.1803 0.1249 0.8007; neighbours 1 As at 1.67 Å, 1 Ca at 2.39 Å, 1 Sb at 2.43 Å
O ×4 at 0.8818 0.0515 0.6069; neighbours 1 As at 1.70 Å, 1 Sb at 2.18 Å, 1 Ca at 2.48 Å
O ×4 at 0.5381 0.8455 0.8090; neighbours 1 Sb at 1.90 Å, 2 Ca at 2.36–2.42 Å
Volume 117.2 Å³ per formula unit, formation energy -2.029 eV/atom

### CaSnAs2O7
Space group P2_1/c (No. 14), 44 atoms in the conventional cell
Cell: a = 7.718 Å, b = 9.175 Å, c = 9.624 Å, β = 116.39 °
Ca ×4 at 0.7397 0.0438 0.0772; neighbours 7 O at 2.32–2.67 Å
Sn ×4 at 0.2477 0.9384 0.3665; neighbours 6 O at 2.23–2.84 Å
As ×4 at 0.5770 0.7408 0.2711; neighbours 4 O at 1.67–1.75 Å
As ×4 at 0.9879 0.7186 0.0534; neighbours 4 O at 1.66–1.75 Å
O ×4 at 0.0990 0.7473 0.9425; neighbours 1 As at 1.66 Å, 1 Ca at 2.34 Å, 1 Sn at 2.35 Å
O ×4 at 0.6723 0.5727 0.3030; neighbours 1 As at 1.68 Å, 1 Sn at 2.34 Å, 1 Ca at 2.67 Å
O ×4 at 0.5585 0.8409 0.1205; neighbours 1 As at 1.67 Å, 2 Ca at 2.47 Å
O ×4 at 0.7471 0.8295 0.4357; neighbours 2 As at 1.75 Å, 1 Sn at 2.84 Å
O ×4 at 0.0386 0.9289 0.6647; neighbours 1 As at 1.66 Å, 1 Ca at 2.32 Å, 1 Sn at 2.42 Å
O ×4 at 0.3707 0.7631 0.7884; neighbours 1 As at 1.67 Å, 1 Sn at 2.35 Å, 1 Ca at 2.55 Å
O ×4 at 0.9949 0.6237 0.6447; neighbours 1 As at 1.68 Å, 1 Sn at 2.23 Å, 1 Ca at 2.35 Å
Volume 152.6 Å³ per formula unit, formation energy -1.926 eV/atom

### Ca3Ti3As4O16
Space group Pc (No. 7), 52 atoms in the conventional cell
Cell: a = 8.280 Å, b = 4.969 Å, c = 18.060 Å, β = 112.83 °
Ca ×2 at 0.6593 0.3872 0.2259; neighbours 8 O at 2.25–2.97 Å
Ca ×2 at 0.3556 0.8789 0.2833; neighbours 7 O at 2.25–2.86 Å
Ca ×2 at 0.0175 0.4417 0.4906; neighbours 5 O at 2.20–2.85 Å
Ti ×2 at 0.7634 0.0900 0.6218; neighbours 6 O at 1.74–2.13 Å
Ti ×2 at 0.2352 0.4039 0.3723; neighbours 6 O at 1.90–2.13 Å
Ti ×2 at 0.4912 0.7431 0.4996; neighbours 6 O at 1.90–2.28 Å
As ×2 at 0.9432 0.8929 0.3308; neighbours 4 O at 1.65–1.71 Å
As ×2 at 0.6107 0.2763 0.4125; neighbours 3 O at 1.71–1.84 Å
As ×2 at 0.3957 0.7899 0.0931; neighbours 3 O at 1.70–1.86 Å
As ×2 at 0.0503 0.6195 0.6668; neighbours 4 O at 1.65–1.72 Å
O ×2 at 0.2195 0.3417 0.2565; neighbours 1 As at 1.69 Å, 1 Ti at 2.07 Å, 2 Ca at 2.52–2.86 Å
O ×2 at 0.2699 0.4275 0.9714; neighbours 2 Ti at 1.90 Å, 1 Ca at 2.34 Å
O ×2 at 0.5834 0.1786 0.3179; neighbours 1 As at 1.71 Å, 2 Ca at 2.25–2.29 Å
O ×2 at 0.8850 0.2308 0.1840; neighbours 1 As at 1.69 Å, 1 Ti at 1.98 Å, 1 Ca at 2.40 Å
O ×2 at 0.4191 0.3200 0.6858; neighbours 1 As at 1.70 Å, 2 Ca at 2.25–2.34 Å
O ×2 at 0.4787 0.4224 0.8918; neighbours 1 As at 1.81 Å, 2 Ti at 2.08 Å, 1 Ca at 2.36 Å
O ×2 at 0.8848 0.2550 0.8985; neighbours 1 As at 1.65 Å, 1 Ca at 2.20 Å
O ×2 at 0.7769 0.1618 0.7403; neighbours 1 As at 1.70 Å, 1 Ti at 2.13 Å, 2 Ca at 2.42–2.87 Å
O ×2 at 0.5297 0.0896 0.1130; neighbours 1 As at 1.81 Å, 2 Ti at 2.08–2.12 Å, 1 Ca at 2.41 Å
O ×2 at 0.4243 0.0936 0.4193; neighbours 1 As at 1.84 Å, 2 Ti at 2.13–2.20 Å, 1 Ca at 2.53 Å
O ×2 at 0.1035 0.2542 0.0950; neighbours 1 As at 1.65 Å, 1 Ca at 2.30 Å
O ×2 at 0.9766 0.3002 0.6351; neighbours 1 As at 1.72 Å, 1 Ti at 1.98 Å, 1 Ca at 2.85 Å
O ×2 at 0.9925 0.7778 0.8571; neighbours 1 As at 1.71 Å, 1 Ti at 2.12 Å, 2 Ca at 2.58–2.97 Å
O ×2 at 0.5867 0.6111 0.0856; neighbours 1 As at 1.86 Å, 2 Ti at 2.01–2.28 Å, 1 Ca at 2.61 Å
O ×2 at 0.7289 0.0877 0.0339; neighbours 2 Ti at 1.74–2.00 Å
O ×2 at 0.1184 0.2389 0.8182; neighbours 1 As at 1.69 Å, 1 Ti at 2.08 Å, 1 Ca at 2.36 Å
Volume 342.4 Å³ per formula unit, formation energy -2.463 eV/atom

### CaVAs2O7
Space group P2_1/c (No. 14), 44 atoms in the conventional cell
Cell: a = 8.058 Å, b = 8.391 Å, c = 10.221 Å, β = 119.37 °
Ca ×4 at 0.7419 0.0645 0.6021; neighbours 6 O at 2.28–2.52 Å
V ×4 at 0.2032 0.9381 0.7872; neighbours 5 O at 1.62–2.11 Å
As ×4 at 0.5357 0.7510 0.7426; neighbours 4 O at 1.66–1.72 Å
As ×4 at 0.9333 0.6927 0.5348; neighbours 3 O at 1.74–1.83 Å
O ×4 at 0.2427 0.6591 0.4363; neighbours 1 V at 1.62 Å, 1 Ca at 2.37 Å
O ×4 at 0.6091 0.5715 0.7207; neighbours 1 As at 1.67 Å, 1 V at 1.91 Å
O ×4 at 0.5452 0.8879 0.6287; neighbours 1 As at 1.66 Å, 2 Ca at 2.28–2.39 Å
O ×4 at 0.6732 0.7926 0.9310; neighbours 2 As at 1.72–1.83 Å
O ×4 at 0.9513 0.8911 0.1975; neighbours 1 As at 1.74 Å, 1 V at 1.95 Å, 1 Ca at 2.34 Å
O ×4 at 0.3186 0.7563 0.2284; neighbours 1 As at 1.68 Å, 1 V at 2.11 Å, 1 Ca at 2.52 Å
O ×4 at 0.9722 0.6099 0.1051; neighbours 1 As at 1.77 Å, 1 V at 1.92 Å, 1 Ca at 2.35 Å
Volume 150.6 Å³ per formula unit, formation energy -2.149 eV/atom